# FeNiPt2 polymorphs (calculated, from a machine-learned potential, ±7 meV/atom)

A) P4/mmm, 53.1 Å³ per formula unit, relative energy 46 meV/atom
   Fe: 8 Pt at 2.65 Å, 4 Fe at 2.70 Å
   Ni: 8 Pt at 2.63 Å, 4 Ni at 2.70 Å
   Pt: 4 Ni at 2.63 Å, 4 Fe at 2.65 Å, 4 Pt at 2.70 Å

B) P4/mmm, 53.2 Å³ per formula unit, relative energy 0 meV/atom
   Fe: 8 Pt at 2.64 Å, 4 Ni at 2.71 Å
   Ni: 8 Pt at 2.64 Å, 4 Fe at 2.71 Å
   Pt: 4 Fe at 2.64 Å, 4 Ni at 2.64 Å, 4 Pt at 2.71 Å

* * *

# FeO polymorphs (±0.3 kcal/mol)

1) P1, 23.3 Å³ per formula unit, relative energy 7.9 kcal/mol
   Fe: 2 to 6 O at 1.87–2.46 Å, 0 to 2 Fe at 2.50–2.66 Å
   O: 3 to 5 Fe at 1.87–2.46 Å

2) Fm-3m, 19.7 Å³ per formula unit, relative energy 0.5 kcal/mol
   Fe: 6 O at 2.14 Å
   O: 6 Fe at 2.14 Å

3) C2/c, 19.9 Å³ per formula unit, relative energy 0.1 kcal/mol
   Fe: 6 O at 2.05–2.22 Å
   O: 6 Fe at 2.05–2.22 Å

4) P1, 25.0 Å³ per formula unit, relative energy 7.6 kcal/mol
   Fe: 3 to 6 O at 1.86–2.58 Å, 0 to 2 Fe at 2.52–2.66 Å
   O: 3 to 5 Fe at 1.86–2.58 Å

5) C2/c, 19.9 Å³ per formula unit, relative energy 0.0 kcal/mol
   Fe: 6 O at 2.04–2.22 Å
   O: 6 Fe at 2.04–2.22 Å

6) Cmc2_1, 24.1 Å³ per formula unit, relative energy 3.8 kcal/mol
   Fe: 4 O at 1.95–2.09 Å
   O: 4 Fe at 1.95–2.09 Å

7) P4_2/mmc, 23.9 Å³ per formula unit, relative energy 2.8 kcal/mol
   Fe: 4 O at 2.01 Å
   O: 4 Fe at 2.01 Å

8) P6_3mc, 24.7 Å³ per formula unit, relative energy 4.4 kcal/mol
   Fe: 4 O at 1.99–2.02 Å
   O: 4 Fe at 1.99–2.02 Å

* * *

# FeO2 polymorphs (±0.5 kcal/mol)

A) Cmcm, 34.1 Å³ per formula unit, energy above the lowest 9.0 kcal/mol
   Fe: 6 O at 1.78–2.08 Å
   O: 2 to 4 Fe at 1.78–2.08 Å
B) P2/m, 33.8 Å³ per formula unit, energy above the lowest 4.7 kcal/mol
   Fe: 6 O at 1.81–2.12 Å
   O: 3 Fe at 1.81–2.12 Å
C) P4_2/mnm, 29.3 Å³ per formula unit, energy above the lowest 0.0 kcal/mol
   Fe: 6 O at 1.85–2.03 Å
   O: 3 Fe at 1.85–2.03 Å
D) Fd-3m, 31.1 Å³ per formula unit, energy above the lowest 9.1 kcal/mol
   Fe: 6 O at 1.88 Å
   O: 3 Fe at 1.88 Å
E) C2/m, 32.4 Å³ per formula unit, energy above the lowest 10.9 kcal/mol
   Fe: 6 O at 1.85–2.14 Å
   O: 3 Fe at 1.85–2.14 Å
F) I4_1/amd, 32.0 Å³ per formula unit, energy above the lowest 4.7 kcal/mol
   Fe: 6 O at 1.86–1.93 Å
   O: 3 Fe at 1.86–1.93 Å
G) Cm, 29.6 Å³ per formula unit, energy above the lowest 2.4 kcal/mol
   Fe: 6 O at 1.79–2.17 Å
   O: 2 to 4 Fe at 1.79–2.17 Å
H) I4/m, 32.6 Å³ per formula unit, energy above the lowest 4.5 kcal/mol
   Fe: 6 O at 1.84–1.89 Å
   O: 3 Fe at 1.84–1.89 Å

* * *

# FeOF polymorphs (±7 meV/atom)

A) Pm, 32.7 Å³ per formula unit, energy above the lowest 71 meV/atom; a = 4.661 Å, b = 3.036 Å, c = 13.876 Å, β = 90.8 °
   Fe: 1 to 6 O at 1.80–2.00 Å, 0 to 5 F at 1.93–2.39 Å
   O: 3 Fe at 1.80–2.00 Å
   F: 3 Fe at 1.93–2.39 Å
B) P4_2/m, 32.0 Å³ per formula unit, energy above the lowest 0 meV/atom; a = 6.502 Å, c = 3.023 Å
   Fe: 3 O at 1.90 Å, 3 F at 2.05–2.09 Å
   O: 3 Fe at 1.90 Å
   F: 3 Fe at 2.05–2.09 Å
C) Pm, 32.2 Å³ per formula unit, energy above the lowest 24 meV/atom; a = 13.818 Å, b = 3.030 Å, c = 13.833 Å, β = 90.0 °
   Fe: 1 to 5 O at 1.80–1.99 Å, 1 to 5 F at 1.94–2.16 Å
   O: 3 Fe at 1.80–1.99 Å
   F: 3 Fe at 1.94–2.16 Å